Crystal structures (calculated, ±3 kJ/mol per atom)

### Li2WP5O15
Space group Cc (No. 9), 92 atoms in the conventional cell
Cell: a = 7.459 Å, b = 11.177 Å, c = 13.508 Å, β = 102.73 °
Li ×4; neighbours 3 O at 1.81–2.05 Å
Li ×4; neighbours 3 O at 1.84–2.02 Å
P ×4; neighbours 4 O at 1.47–1.61 Å
P ×4; neighbours 4 O at 1.46–1.63 Å
P ×4; neighbours 4 O at 1.47–1.59 Å
P ×4; neighbours 4 O at 1.47–1.57 Å
P ×4; neighbours 4 O at 1.48–1.59 Å
W ×4; neighbours 6 O at 2.04–2.22 Å
O ×4; neighbours 1 P at 1.47 Å, 1 W at 2.12 Å
O ×4; neighbours 1 P at 1.47 Å, 1 Li at 1.81 Å
O ×4; neighbours 2 P at 1.55–1.59 Å
O ×4; neighbours 2 P at 1.57–1.63 Å
O ×4; neighbours 1 P at 1.52 Å, 1 Li at 2.05 Å, 1 W at 2.22 Å
O ×4; neighbours 1 P at 1.47 Å, 1 Li at 1.93 Å
O ×4; neighbours 1 P at 1.49 Å, 1 W at 2.04 Å
O ×4; neighbours 1 P at 1.46 Å, 1 Li at 1.84 Å
O ×4; neighbours 2 P at 1.58 Å
O ×4; neighbours 1 P at 1.47 Å, 2 Li at 1.88–2.02 Å
O ×4; neighbours 2 P at 1.57–1.59 Å
O ×4; neighbours 1 P at 1.50 Å, 1 W at 2.15 Å
O ×4; neighbours 2 P at 1.59–1.61 Å
O ×4; neighbours 1 P at 1.48 Å, 1 W at 2.12 Å
O ×4; neighbours 1 P at 1.48 Å, 1 W at 2.09 Å
Volume 274.6 Å³ per formula unit, formation energy −5102 kJ/mol

### LiWP2O8
Space group P2_1/c (No. 14), 48 atoms in the conventional cell
Cell: a = 4.828 Å, b = 8.470 Å, c = 15.297 Å, β = 104.45 °
Li ×4; neighbours 4 O at 1.82–2.08 Å
P ×4; neighbours 4 O at 1.46–1.62 Å
P ×4; neighbours 4 O at 1.51–1.57 Å
W ×4; neighbours 6 O at 1.70–2.17 Å
O ×4; neighbours 2 P at 1.57–1.62 Å
O ×4; neighbours 1 P at 1.51 Å, 1 W at 2.03 Å
O ×4; neighbours 1 P at 1.54 Å, 1 W at 1.96 Å
O ×4; neighbours 1 P at 1.46 Å, 1 Li at 1.82 Å
O ×4; neighbours 1 P at 1.52 Å, 1 Li at 2.07 Å, 1 W at 2.17 Å
O ×4; neighbours 1 P at 1.53 Å, 1 W at 1.98 Å
O ×4; neighbours 1 P at 1.53 Å, 1 Li at 2.05 Å, 1 W at 2.08 Å
O ×4; neighbours 1 W at 1.70 Å, 1 Li at 2.08 Å
Volume 151.5 Å³ per formula unit, formation energy −2751 kJ/mol

### LiWP2O7
Space group P2_1 (No. 4), 22 atoms in the conventional cell
Cell: a = 4.867 Å, b = 8.431 Å, c = 7.018 Å, β = 108.86 °
Li ×2; neighbours 4 O at 1.95–2.05 Å
P ×2; neighbours 4 O at 1.50–1.61 Å
P ×2; neighbours 4 O at 1.51–1.59 Å
W ×2; neighbours 6 O at 2.08–2.14 Å
O ×2; neighbours 1 P at 1.51 Å, 1 W at 2.09 Å
O ×2; neighbours 2 P at 1.59–1.61 Å
O ×2; neighbours 1 P at 1.51 Å, 1 Li at 2.02 Å, 1 W at 2.11 Å
O ×2; neighbours 1 P at 1.50 Å, 1 W at 2.08 Å
O ×2; neighbours 1 P at 1.52 Å, 1 Li at 1.96 Å, 1 W at 2.14 Å
O ×2; neighbours 1 P at 1.52 Å, 1 Li at 2.05 Å, 1 W at 2.10 Å
O ×2; neighbours 1 P at 1.51 Å, 1 Li at 1.95 Å, 1 W at 2.13 Å
Volume 136.3 Å³ per formula unit, formation energy −2395 kJ/mol

Crystal structures (±0.03 eV per atom)

### Li2WP2O8
Space group P-3 (No. 147), 13 atoms in the conventional cell
Cell: a = 4.856 Å, c = 7.239 Å
Li ×2 at 0.3333 0.6667 0.1946
P ×2 at 0.3333 0.6667 0.7436
W ×1 at 0.0000 0.0000 0.5000
O ×6 at 0.0439 0.6855 0.6651
O ×2 at 0.3333 0.6667 0.9461
Volume 147.8 Å³ per formula unit, formation energy -30.89 eV per formula unit
Same arrangement of atoms: Li2CrP2O8, Li2MoP2O8

---

### Li3WP3O11
Space group P-1 (No. 2), 36 atoms in the conventional cell
Cell: a = 6.275 Å, b = 8.025 Å, c = 8.259 Å, α = 109.91 °, β = 104.90 °, γ = 90.94 °
Li ×2 at 0.5463 0.9185 0.8503
Li ×2 at 0.3950 0.1513 0.6031
Li ×2 at 0.7672 0.4100 0.9549
P ×2 at 0.8604 0.2333 0.5735
P ×2 at 0.0713 0.0940 0.8502
P ×2 at 0.6013 0.4782 0.2706
W ×2 at 0.8980 0.6698 0.7277
O ×2 at 0.6496 0.1132 0.5128
O ×2 at 0.2977 0.0400 0.8987
O ×2 at 0.9303 0.2509 0.4201
O ×2 at 0.0552 0.1432 0.6744
O ×2 at 0.8607 0.4123 0.7188
O ×2 at 0.1229 0.0504 0.1986
O ×2 at 0.4133 0.3298 0.2354
O ×2 at 0.7723 0.3768 0.1805
O ×2 at 0.4784 0.3842 0.8108
O ×2 at 0.6986 0.5749 0.4716
O ×2 at 0.9720 0.7346 0.0106
Volume 187.7 Å³ per formula unit, formation energy -43.42 eV per formula unit

---

### LiWP2O7
Space group P-1 (No. 2), 22 atoms in the conventional cell
Cell: a = 6.410 Å, b = 6.483 Å, c = 6.644 Å, α = 81.18 °, β = 65.85 °, γ = 82.31 °
Li ×2 at 0.7029 0.9911 0.8157
P ×2 at 0.2255 0.1051 0.7558
P ×2 at 0.3513 0.3946 0.3460
W ×2 at 0.9200 0.3874 0.1801
O ×2 at 0.9107 0.0583 0.2669
O ×2 at 0.3770 0.0287 0.8749
O ×2 at 0.3820 0.2004 0.5162
O ×2 at 0.2215 0.3111 0.2335
O ×2 at 0.0481 0.2902 0.8573
O ×2 at 0.5915 0.4356 0.1883
O ×2 at 0.7767 0.4263 0.5191
Volume 124.1 Å³ per formula unit, formation energy -25.34 eV per formula unit